LiSr2Z in Fm-3m (No. 225): Z = Al, Ga, In and Tl (computed, machine-learned potential, ±5 kJ/mol per atom)

compound: LiSr2Al, LiSr2Ga, LiSr2In, LiSr2Tl
a (Å): 8.044, 7.935, 8.136, 8.092
volume per formula unit (Å³): 130.1, 124.9, 134.7, 132.5
Z–Sr distance (Å): 3.48, 3.44, 3.52, 3.50
formation energy (kJ/mol): -34, -77, -108, -117

* * *

Crystal structures of SrMg5 (±0.9 kcal/mol)

A) R32, 165.0 Å³ per formula unit, relative energy 16.6 kcal/mol
   Sr: 12 Mg at 3.38–3.43 Å
   Mg: 10 Mg at 3.22–3.46 Å, 2 Sr at 3.43 Å
   Mg: 3 Sr at 3.38 Å, 9 Mg at 3.38–3.39 Å
B) P6/mmm, 165.9 Å³ per formula unit, relative energy 0.0 kcal/mol
   Sr: 18 Mg at 3.57–3.98 Å
   Mg: 8 Mg at 3.07–3.09 Å, 4 Sr at 3.98 Å
   Mg: 6 Mg at 3.07 Å, 3 Sr at 3.57 Å
C) C2/m, 162.9 Å³ per formula unit, relative energy 12.1 kcal/mol
   Sr: 12 Mg at 3.45–3.79 Å, 2 Sr at 3.78 Å
   Mg: 7 Mg at 3.15–3.38 Å, 3 Sr at 3.53–3.59 Å
   Mg: 7 Mg at 2.99–3.32 Å, 2 Sr at 3.45 Å
   Mg: 8 Mg at 3.16–3.28 Å, 2 Sr at 3.79 Å

* * *

Relaxed crystal structure (±0.05 eV/atom)

### Sr2Mg
Space group Ibam (No. 72), 12 atoms in the conventional cell
Cell: a = 8.653 Å, b = 8.679 Å, c = 6.986 Å
Sr ×8; neighbours 4 Mg at 3.67 Å, 11 Sr at 4.06–4.58 Å
Mg ×4; neighbours 2 Mg at 3.49 Å, 8 Sr at 3.67 Å
Volume 131.2 Å³ per formula unit, formation energy -0.028 eV/atom

* * *

Crystal structures of SrMgO2 (±0.6 kcal/mol)

1) R-3m, 51.6 Å³ per formula unit, energy above the lowest 0.0 kcal/mol; a = 3.303 Å, c = 16.374 Å
   Sr (0.667, 0.333, 0.833): 6 O at 2.47 Å
   Mg (0.333, 0.667, 0.667): 6 O at 2.23 Å
   O (0.333, 0.667, 0.929): 3 Mg at 2.23 Å, 3 Sr at 2.47 Å

2) P-4m2, 57.0 Å³ per formula unit, energy above the lowest 6.4 kcal/mol; a = 3.985 Å, c = 3.590 Å
   Sr (0.500, 0.500, 0.500): 8 O at 2.42–2.99 Å
   Mg (0.000, 0.000, 0.000): 4 O at 2.04 Å
   O (0.000, 0.500, 0.119): 2 Mg at 2.04 Å, 4 Sr at 2.42–2.99 Å

* * *

SrMg6EO8 in P4/mmm (No. 123): E = Ti, V, Cr, Mn, Fe and Ni (±0.7 kcal/mol per atom)

compound	a (Å)	c (Å)	volume per formula unit (Å³)	formation energy from the elements (kcal/mol)
SrMg6TiO8	4.437	8.659	170.4	-1037
SrMg6VO8	4.417	8.636	168.5	-1031
SrMg6CrO8	4.452	8.548	169.4	-1009
SrMg6MnO8	4.434	8.676	170.6	-1031
SrMg6FeO8	4.430	8.583	168.4	-1000
SrMg6NiO8	4.401	8.579	166.2	-990

* * *

Crystal structures of LiSrMg6 (±1.2 kcal/mol)

1) Amm2, 209.2 Å³ per formula unit, relative energy 0.9 kcal/mol; a = 5.180 Å, b = 6.366 Å, c = 12.686 Å
   Sr (0.500, 0.500, 0.193): 2 Li at 3.25 Å, 10 Mg at 3.35–3.64 Å
   Li (0.500, 0.000, 0.140): 8 Mg at 3.09–3.33 Å, 2 Sr at 3.25 Å
   Mg (0.500, 0.245, 0.433): 1 Li at 3.09 Å, 8 Mg at 3.11–3.43 Å, 2 Sr at 3.45–3.64 Å
   Mg (0.000, 0.752, 0.070): 6 Mg at 3.10–3.38 Å, 2 Li at 3.16 Å, 2 Sr at 3.42 Å
   Mg (0.000, 0.000, 0.305): 8 Mg at 3.26–3.43 Å, 2 Li at 3.33 Å
   Mg (0.000, 0.500, 0.359): 8 Mg at 3.10–3.26 Å, 2 Sr at 3.35 Å
2) Amm2, 209.3 Å³ per formula unit, relative energy 0.0 kcal/mol; a = 5.144 Å, b = 6.526 Å, c = 12.469 Å
   Sr (0.000, 0.500, 0.193): 2 Li at 3.32 Å, 10 Mg at 3.32–3.64 Å
   Li (0.500, 0.500, 0.361): 8 Mg at 3.04–3.32 Å, 2 Sr at 3.32 Å
   Mg (0.500, 0.751, 0.067): 1 Li at 3.04 Å, 7 Mg at 3.09–3.44 Å, 2 Sr at 3.43 Å
   Mg (0.500, 0.000, 0.310): 8 Mg at 3.30–3.44 Å, 2 Li at 3.32 Å
   Mg (0.000, 0.242, 0.430): 7 Mg at 3.09–3.37 Å, 2 Li at 3.19 Å, 2 Sr at 3.40–3.64 Å
   Mg (0.000, 0.000, 0.144): 8 Mg at 3.16–3.30 Å, 2 Sr at 3.32 Å

* * *

Crystal structures of Sr5Mg (±0.9 kcal/mol)

1) Cmmm, 288.7 Å³ per formula unit, energy above the lowest 3.4 kcal/mol; a = 5.724 Å, b = 17.126 Å, c = 5.890 Å
   Sr (0.500, 0.839, 0.500): 10 Sr at 3.98–4.29 Å, 2 Mg at 4.04 Å
   Sr (0.000, 0.000, 0.500): 8 Sr at 3.98 Å, 4 Mg at 4.11 Å
   Sr (0.000, 0.844, 0.000): 2 Mg at 3.92 Å, 10 Sr at 3.98–4.30 Å
   Mg (0.500, 0.000, 0.000): 12 Sr at 3.92–4.11 Å

2) C2/m, 293.2 Å³ per formula unit, energy above the lowest 0.0 kcal/mol; a = 14.459 Å, b = 4.330 Å, c = 10.019 Å, β = 110.8 °
   Sr (0.861, 0.000, 0.640): 2 Mg at 3.57 Å, 10 Sr at 4.05–4.33 Å
   Sr (0.831, 0.000, 0.202): 2 Mg at 3.79 Å, 11 Sr at 4.17–4.49 Å
   Sr (0.500, 0.000, 0.000): 12 Sr at 4.07–4.49 Å
   Mg (0.500, 0.000, 0.500): 8 Sr at 3.57–3.79 Å

3) R32, 292.1 Å³ per formula unit, energy above the lowest 7.0 kcal/mol; a = 7.104 Å, c = 20.053 Å
   Sr (0.656, 0.000, 0.000): 10 Sr at 4.03–4.24 Å, 2 Mg at 4.07 Å
   Sr (0.333, 0.667, 0.830): 9 Sr at 4.09–4.12 Å, 3 Mg at 4.10 Å
   Mg (0.667, 0.333, 0.833): 12 Sr at 4.07–4.10 Å

* * *

Crystal structures of SrMg3 (±0.6 kcal/mol)

A) P-6m2, 121.5 Å³ per formula unit, energy above the lowest 17.9 kcal/mol; a = 3.619 Å, c = 10.708 Å
   Sr (0.333, 0.667, 0.000): 6 Mg at 3.61 Å, 6 Sr at 3.62 Å
   Mg (0.333, 0.667, 0.500): 6 Mg at 3.19 Å
   Mg (0.667, 0.333, 0.726): 3 Mg at 3.19 Å, 3 Sr at 3.61 Å

B) Fm-3m, 112.6 Å³ per formula unit, energy above the lowest 0.0 kcal/mol; a = 7.666 Å
   Sr (0.500, 0.500, 0.500): 14 Mg at 3.32–3.83 Å
   Mg (0.000, 0.500, 0.500): 8 Mg at 3.32 Å, 6 Sr at 3.83 Å
   Mg (0.250, 0.250, 0.250): 4 Mg at 3.32 Å, 4 Sr at 3.32 Å

C) Pm-3m, 119.8 Å³ per formula unit, energy above the lowest 4.2 kcal/mol; a = 4.930 Å
   Sr (0.500, 0.500, 0.500): 12 Mg at 3.49 Å
   Mg (0.000, 0.000, 0.500): 4 Sr at 3.49 Å, 8 Mg at 3.49 Å

D) P6_3/mmc, 118.7 Å³ per formula unit, energy above the lowest 0.1 kcal/mol; a = 7.170 Å, c = 5.332 Å
   Sr (0.667, 0.333, 0.750): 12 Mg at 3.51–3.59 Å
   Mg (0.150, 0.850, 0.750): 6 Mg at 3.23–3.25 Å, 4 Sr at 3.51–3.59 Å